Crystal structures (calculated, ±0.05 eV/atom)

### CeNiB4
Space group I4/mmm (No. 139), 48 atoms in the conventional cell
Cell: a = 7.586 Å, c = 8.568 Å
Ce ×4 at 0.0000 0.0000 0.7994; neighbours 16 B at 2.81–2.88 Å, 4 Ni at 3.09 Å, 5 Ce at 3.44–3.82 Å
Ce ×4 at 0.5000 0.0000 0.7500; neighbours 16 B at 2.81–2.87 Å, 4 Ni at 2.98 Å, 6 Ce at 3.82–4.28 Å
Ni ×8 at 0.0000 0.7721 0.5000; neighbours 6 B at 2.10–2.21 Å, 2 Ni at 2.44 Å, 4 Ce at 2.98–3.09 Å
B ×16 at 0.6114 0.7751 0.5000; neighbours 4 B at 1.69–1.76 Å, 1 Ni at 2.10 Å, 4 Ce at 2.83–2.87 Å
B ×16 at 0.7658 0.7658 0.3474; neighbours 3 B at 1.70–1.76 Å, 2 Ni at 2.21 Å, 4 Ce at 2.81–2.88 Å
Volume 61.6 Å³ per formula unit, formation energy -0.616 eV/atom
Same arrangement of atoms: UNiB4, PrNiB4, SmNiB4, ErNiB4

### Ce4B14O27
Space group C2/c (No. 15), 180 atoms in the conventional cell
Cell: a = 11.123 Å, b = 6.367 Å, c = 25.219 Å, β = 100.12 °
Ce ×8 at 0.1686 0.9146 0.6849; neighbours 10 O at 2.38–2.81 Å
Ce ×8 at 0.0984 0.7505 0.9445; neighbours 10 O at 2.32–3.22 Å
B ×8 at 0.0924 0.7325 0.7943; neighbours 4 O at 1.44–1.50 Å
B ×8 at 0.2832 0.9232 0.8243; neighbours 4 O at 1.45–1.48 Å
B ×8 at 0.8994 0.0656 0.6491; neighbours 4 O at 1.43–1.48 Å
B ×8 at 0.8943 0.2617 0.5546; neighbours 4 O at 1.43–1.49 Å
B ×8 at 0.3782 0.8298 0.9213; neighbours 3 O at 1.34–1.40 Å
B ×8 at 0.1675 0.8574 0.5468; neighbours 3 O at 1.35–1.39 Å
B ×8 at 0.0023 0.4002 0.6868; neighbours 3 O at 1.36 Å
O ×4 at 0.0000 0.7999 0.7500; neighbours 2 B at 1.44 Å, 2 Ce at 2.80 Å
O ×8 at 0.0646 0.8423 0.8423; neighbours 2 B at 1.48 Å, 2 Ce at 2.60 Å
O ×8 at 0.1012 0.5045 0.8064; neighbours 2 B at 1.37–1.48 Å, 1 Ce at 2.59 Å
O ×8 at 0.2157 0.7857 0.7820; neighbours 2 B at 1.48–1.50 Å, 2 Ce at 2.55–2.75 Å
O ×8 at 0.2894 0.6082 0.6694; neighbours 2 B at 1.43–1.45 Å, 1 Ce at 2.44 Å
O ×8 at 0.1076 0.5122 0.6909; neighbours 2 B at 1.36–1.45 Å, 1 Ce at 2.66 Å
O ×8 at 0.3083 0.7880 0.8717; neighbours 2 B at 1.38–1.46 Å, 2 Ce at 2.81–3.22 Å
O ×8 at 0.0026 0.1890 0.6783; neighbours 2 B at 1.36–1.48 Å, 1 Ce at 2.53 Å
O ×8 at 0.8856 0.0912 0.5909; neighbours 2 B at 1.43–1.46 Å, 1 Ce at 2.36 Å
O ×8 at 0.0009 0.4001 0.5745; neighbours 2 B at 1.40–1.49 Å, 1 Ce at 2.50 Å
O ×8 at 0.7903 0.4036 0.5490; neighbours 2 B at 1.39–1.46 Å, 1 Ce at 2.52 Å
O ×8 at 0.9110 0.1707 0.5021; neighbours 2 B at 1.39–1.49 Å, 2 Ce at 2.79–3.00 Å
O ×8 at 0.1153 0.8495 0.5910; neighbours 1 B at 1.35 Å, 2 Ce at 2.38–2.47 Å
O ×8 at 0.3265 0.7974 0.9645; neighbours 1 B at 1.34 Å, 2 Ce at 2.32–2.52 Å
Volume 439.6 Å³ per formula unit, formation energy -3.057 eV/atom